Crystal structures (calculated, from a machine-learned potential, ±0.05 eV/atom)

### PtTl3
Space group Pm-3n (No. 223), 8 atoms in the conventional cell
Cell: a = 5.616 Å
Tl ×6 at 0.0000 0.5000 0.7500; neighbours 10 Tl at 2.81–3.44 Å, 4 Pt at 3.14 Å
Pt ×2 at 0.5000 0.5000 0.5000; neighbours 12 Tl at 3.14 Å
Volume 88.5 Å³ per formula unit, formation energy 0.205 eV/atom
Same arrangement of atoms: W3Re, Mo3Ga, Mo3Os, Cr3Ir

### VMoAs2
Space group Pmc2_1 (No. 26), 8 atoms in the conventional cell
Cell: a = 3.354 Å, b = 6.297 Å, c = 5.913 Å
V ×2 at 0.5000 0.5666 0.5101; neighbours 6 As at 2.45–2.62 Å, 2 Mo at 2.87 Å, 4 V at 3.07–3.35 Å
Mo ×2 at 0.0000 0.9353 0.4902; neighbours 6 As at 2.51–2.69 Å, 2 V at 2.87 Å, 4 Mo at 3.07–3.35 Å
As ×2 at 0.0000 0.3276 0.3090; neighbours 2 Mo at 2.51–2.69 Å, 4 V at 2.53–2.55 Å
As ×2 at 0.5000 0.1859 0.6907; neighbours 2 V at 2.45–2.62 Å, 4 Mo at 2.56–2.59 Å
Volume 62.4 Å³ per formula unit, formation energy -0.475 eV/atom


Crystal structures (±5 kJ/mol per atom)

BaPdPr2O5
Space group P4/mbm (No. 127), 18 atoms in the conventional cell
Cell: a = 6.730 Å, c = 5.882 Å
Ba ×2; neighbours 10 O at 2.94–2.98 Å
Pr ×4; neighbours 8 O at 2.30–2.59 Å
Pd ×2; neighbours 4 O at 1.99 Å
O ×2; neighbours 4 Pr at 2.49 Å, 2 Ba at 2.94 Å
O ×8; neighbours 1 Pd at 1.99 Å, 3 Pr at 2.30–2.59 Å, 2 Ba at 2.98 Å
Volume 133.2 Å³ per formula unit, formation energy −2563 kJ/mol

Zr3Bi
Space group Cmcm (No. 63), 16 atoms in the conventional cell
Cell: a = 6.692 Å, b = 10.331 Å, c = 5.171 Å
Zr ×8; neighbours 10 Zr at 2.97–4.06 Å, 4 Bi at 3.02–3.14 Å
Zr ×4; neighbours 10 Zr at 2.97–3.75 Å, 4 Bi at 3.33–3.36 Å
Bi ×4; neighbours 12 Zr at 3.02–3.36 Å
Volume 89.4 Å³ per formula unit, formation energy −118 kJ/mol

Ca2AgPb
Space group Fm-3m (No. 225), 16 atoms in the conventional cell
Cell: a = 7.531 Å
Ca ×8; neighbours 4 Ag at 3.26 Å, 4 Pb at 3.26 Å, 6 Ca at 3.77 Å
Ag ×4; neighbours 8 Ca at 3.26 Å
Pb ×4; neighbours 8 Ca at 3.26 Å
Volume 106.8 Å³ per formula unit, formation energy −188 kJ/mol

KPaO3
Space group Pm-3m (No. 221), 5 atoms in the conventional cell
Cell: a = 4.340 Å
K ×1; neighbours 12 O at 3.07 Å
Pa ×1; neighbours 6 O at 2.17 Å
O ×3; neighbours 2 Pa at 2.17 Å, 4 K at 3.07 Å
Volume 81.8 Å³ per formula unit, formation energy −1645 kJ/mol

ZnCrF6
Space group P-1 (No. 2), 8 atoms in the conventional cell
Cell: a = 4.915 Å, b = 4.966 Å, c = 5.261 Å, α = 90.55 °, β = 117.47 °, γ = 119.44 °
Zn ×1; neighbours 6 F at 1.97–2.04 Å
Cr ×1; neighbours 6 F at 1.80–1.85 Å
F ×2; neighbours 1 Cr at 1.80 Å, 1 Zn at 2.04 Å
F ×2; neighbours 1 Cr at 1.85 Å, 1 Zn at 1.97 Å
F ×2; neighbours 1 Cr at 1.80 Å, 1 Zn at 2.04 Å
Volume 94.4 Å³ per formula unit, formation energy −1978 kJ/mol

Pd2SbTe
Space group P-6m2 (No. 187), 4 atoms in the conventional cell
Cell: a = 4.107 Å, c = 5.616 Å
Sb ×1; neighbours 6 Pd at 2.74 Å
Te ×1; neighbours 6 Pd at 2.77 Å
Pd ×2; neighbours 3 Sb at 2.74 Å, 2 Pd at 2.74–2.88 Å, 3 Te at 2.77 Å
Volume 82.0 Å³ per formula unit, formation energy −173 kJ/mol